Crystal structures (calculated, ±0.05 eV/atom)

### MgMn2Sb4O12
Space group P-1 (No. 2), 19 atoms in the conventional cell
Cell: a = 5.886 Å, b = 6.020 Å, c = 7.339 Å, α = 71.59 °, β = 73.99 °, γ = 78.92 °
Mg ×1 at 0.5000 0.0000 0.0000
Mn ×2 at 0.0834 0.2128 0.8335
Sb ×2 at 0.8336 0.8343 0.6617
Sb ×1 at 0.5000 0.5000 0.0000
Sb ×1 at 0.5000 0.5000 0.5000
O ×2 at 0.2330 0.2761 0.5360
O ×2 at 0.4817 0.8251 0.8121
O ×2 at 0.8402 0.5049 0.8475
O ×2 at 0.8617 0.9600 0.8722
O ×2 at 0.5715 0.6546 0.1739
O ×2 at 0.1787 0.8298 0.5218
Volume 235.6 Å³ per formula unit, formation energy −1.813 eV/atom

### Dy2CuSb3
Space group Cm (No. 8), 12 atoms in the conventional cell
Cell: a = 16.820 Å, b = 4.265 Å, c = 4.339 Å, β = 91.55 °
Dy ×2 at 0.8367 0.0000 0.2375
Dy ×2 at 0.5798 0.5000 0.6749
Cu ×2 at 0.7090 0.0000 0.6873
Sb ×2 at 0.6260 0.0000 0.1816
Sb ×2 at 0.7923 0.5000 0.7507
Sb ×2 at 0.9559 0.5000 0.4681
Volume 155.6 Å³ per formula unit, formation energy −0.828 eV/atom

### Ba2Ir4In13
Space group Cmc2_1 (No. 36), 76 atoms in the conventional cell
Cell: a = 4.449 Å, b = 28.800 Å, c = 13.615 Å
Ba ×4 at 0.5000 0.7516 0.5711
Ba ×4 at 0.5000 0.9598 0.8941
In ×4 at 0.5000 0.8443 0.0727
In ×4 at 0.5000 0.9973 0.6407
In ×4 at 0.0000 0.7848 0.3773
In ×4 at 0.5000 0.6509 0.0567
In ×4 at 0.0000 0.8634 0.9079
In ×4 at 0.5000 0.6395 0.7282
In ×4 at 0.5000 0.8528 0.7293
In ×4 at 0.5000 0.5365 0.7871
In ×4 at 0.0000 0.7753 0.7885
In ×4 at 0.0000 0.6153 0.8952
In ×4 at 0.5000 0.5675 0.5717
In ×4 at 0.0000 0.9554 0.4972
In ×4 at 0.5000 0.5715 0.2147
Ir ×4 at 0.5000 0.8091 0.8942
Ir ×4 at 0.0000 0.5819 0.7027
Ir ×4 at 0.5000 0.8149 0.2638
Ir ×4 at 0.5000 0.9115 0.5825
Volume 436.1 Å³ per formula unit, formation energy −0.400 eV/atom

### Mg4La23Rh7
Space group P6_3mc (No. 186), 68 atoms in the conventional cell
Cell: a = 10.172 Å, c = 22.953 Å
La ×6 at 0.4154 0.2077 0.5512
La ×6 at 0.7457 0.8728 0.3645
La ×6 at 0.4197 0.2098 0.0081
La ×6 at 0.4577 0.9155 0.6430
La ×6 at 0.5405 0.0810 0.4135
La ×6 at 0.7946 0.2054 0.7175
La ×6 at 0.5855 0.7928 0.7792
La ×2 at 0.6667 0.3333 0.8546
La ×2 at 0.0000 0.0000 0.0004
Mg ×6 at 0.2094 0.1047 0.1367
Mg ×2 at 0.0000 0.0000 0.2477
Rh ×6 at 0.4790 0.9580 0.2891
Rh ×6 at 0.8567 0.1433 0.4361
Rh ×2 at 0.6667 0.3333 0.6350
Volume 1028.4 Å³ per formula unit, formation energy −0.357 eV/atom
Same arrangement of atoms: Nd23Ru7Cd4, Nd23Pt7Cd4, Tb23Rh7Cd4, Mg4Sm23Pt7

### BeCN2
Space group Pna2_1 (No. 33), 16 atoms in the conventional cell
Cell: a = 4.381 Å, b = 5.268 Å, c = 4.224 Å
Be ×4 at 0.5859 0.3750 0.9931
C ×4 at 0.5682 0.8747 0.9943
N ×4 at 0.5589 0.8967 0.3488
N ×4 at 0.6077 0.3525 0.3918
Volume 24.4 Å³ per formula unit, formation energy −0.473 eV/atom

### BeMnRu2
Space group Immm (No. 71), 8 atoms in the conventional cell
Cell: a = 2.862 Å, b = 4.316 Å, c = 7.871 Å
Mn ×2 at 0.5000 0.0000 0.0000
Be ×2 at 0.5000 0.0000 0.5000
Ru ×4 at 0.5000 0.5000 0.7795
Volume 48.6 Å³ per formula unit, formation energy 0.008 eV/atom

### Cd3NO8
Space group P-1 (No. 2), 24 atoms in the conventional cell
Cell: a = 3.529 Å, b = 9.594 Å, c = 9.746 Å, α = 74.45 °, β = 89.51 °, γ = 82.22 °
Cd ×2 at 0.2860 0.8232 0.5365
Cd ×2 at 0.1016 0.3125 0.0675
Cd ×2 at 0.3402 0.9594 0.1694
N ×2 at 0.9932 0.6701 0.3537
O ×2 at 0.8430 0.8070 0.3388
O ×2 at 0.7789 0.1128 0.1032
O ×2 at 0.5513 0.4474 0.0732
O ×2 at 0.4386 0.8150 0.0376
O ×2 at 0.2267 0.1925 0.3287
O ×2 at 0.1741 0.0328 0.3564
O ×2 at 0.9051 0.6040 0.2728
O ×2 at 0.2296 0.6182 0.4555
Volume 157.4 Å³ per formula unit, formation energy −0.521 eV/atom

### Cs3Mo15Se17
Space group P6_3/m (No. 176), 70 atoms in the conventional cell
Cell: a = 9.626 Å, c = 20.822 Å
Cs ×4 at 0.0000 0.0000 0.6370
Cs ×2 at 0.3333 0.6667 0.2500
Mo ×12 at 0.1663 0.5202 0.5338
Mo ×6 at 0.1643 0.5170 0.7500
Mo ×12 at 0.1831 0.6841 0.8566
Se ×12 at 0.6241 0.6302 0.6411
Se ×12 at 0.9558 0.2931 0.0423
Se ×6 at 0.3342 0.0420 0.2500
Se ×4 at 0.6667 0.3333 0.5629
Volume 835.4 Å³ per formula unit, formation energy −0.733 eV/atom